Relaxed crystal structures (computed, ±1.5 kcal/mol per atom)

LiCo2Mn4O12
Space group Cm (No. 8), 38 atoms in the conventional cell
Cell: a = 4.888 Å, b = 8.463 Å, c = 9.439 Å, β = 100.31 °
Li ×2 at 0.8977 0.5000 0.2476; neighbours 6 O at 2.11–2.21 Å
Mn ×4 at 0.9945 0.6673 0.9866; neighbours 6 O at 1.88–1.93 Å, 2 Mn at 2.82 Å
Mn ×4 at 0.9953 0.1665 0.5104; neighbours 6 O at 1.88–1.92 Å, 1 Mn at 2.82 Å
Co ×2 at 0.9925 0.0000 0.9878; neighbours 6 O at 1.88–1.93 Å
Co ×2 at 0.9988 0.5000 0.5198; neighbours 6 O at 1.87–1.90 Å
O ×2 at 0.3700 0.5000 0.6149; neighbours 1 Co at 1.88 Å, 2 Mn at 1.88 Å
O ×2 at 0.1914 0.5000 0.0946; neighbours 2 Mn at 1.90 Å, 1 Co at 1.93 Å, 1 Li at 2.21 Å
O ×2 at 0.7901 0.5000 0.8858; neighbours 1 Co at 1.88 Å, 2 Mn at 1.89 Å
O ×4 at 0.2923 0.6658 0.8855; neighbours 1 Co at 1.88 Å, 2 Mn at 1.88 Å
O ×2 at 0.6361 0.5000 0.4063; neighbours 1 Co at 1.90 Å, 2 Mn at 1.92 Å, 1 Li at 2.14 Å
O ×4 at 0.1212 0.6617 0.4063; neighbours 1 Co at 1.90 Å, 2 Mn at 1.92 Å, 1 Li at 2.17 Å
O ×4 at 0.8623 0.6691 0.6150; neighbours 1 Co at 1.87 Å, 2 Mn at 1.89 Å
O ×4 at 0.6998 0.6634 0.0945; neighbours 1 Co at 1.89 Å, 2 Mn at 1.91–1.93 Å, 1 Li at 2.11 Å
Volume 192.1 Å³ per formula unit, formation energy -718 kcal/mol

Pb2Fe3Bi3Ti2O15
Space group Cmm2 (No. 35), 50 atoms in the conventional cell
Cell: a = 5.336 Å, b = 26.556 Å, c = 4.622 Å
Ti ×4 at 0.0000 0.7989 0.5515; neighbours 5 O at 1.73–1.98 Å
Fe ×4 at 0.0000 0.6005 0.5400; neighbours 5 O at 1.82–2.00 Å
Fe ×2 at 0.5000 0.5000 0.5334; neighbours 5 O at 1.81–1.99 Å
Bi ×4 at 0.5000 0.5973 0.9604; neighbours 8 O at 2.26–2.82 Å
Bi ×2 at 0.0000 0.5000 0.9665; neighbours 8 O at 2.30–2.79 Å
Pb ×4 at 0.0000 0.3043 0.0067; neighbours 8 O at 2.40–2.97 Å
O ×4 at 0.5000 0.3035 0.1772; neighbours 1 Ti at 1.73 Å, 3 Pb at 2.78–2.97 Å, 1 Bi at 2.82 Å
O ×4 at 0.2500 0.7500 0.6575; neighbours 2 Ti at 1.93 Å, 2 Pb at 2.54 Å
O ×8 at 0.7413 0.6489 0.6797; neighbours 1 Ti at 1.98 Å, 1 Fe at 1.99 Å, 1 Bi at 2.28 Å, 1 Pb at 2.40 Å
O ×4 at 0.0000 0.5974 0.1475; neighbours 1 Fe at 1.82 Å, 1 Pb at 2.69 Å, 3 Bi at 2.72–2.80 Å
O ×8 at 0.2493 0.5495 0.6778; neighbours 2 Fe at 1.99 Å, 2 Bi at 2.26–2.30 Å
O ×2 at 0.5000 0.5000 0.1407; neighbours 1 Fe at 1.81 Å, 4 Bi at 2.71–2.79 Å
Volume 327.4 Å³ per formula unit, formation energy -1060 kcal/mol

Al2Hf2SiS5O24
Space group P1 (No. 1), 102 atoms in the conventional cell
Cell: a = 8.382 Å, b = 8.400 Å, c = 22.105 Å, α = 90.00 °, β = 90.19 °, γ = 119.81 °
Hf: neighbours 6 O at 1.87–2.20 Å
Al: neighbours 6 O at 1.71–1.97 Å
Si: neighbours 4 O at 1.57–1.64 Å
S: neighbours 4 O at 1.44–1.48 Å
O: neighbours 0 to 1 S at 1.44–1.48 Å, 0 to 1 Al at 1.71–1.97 Å, 0 to 1 Hf at 1.87–2.20 Å, 0 to 1 Si at 1.57–1.64 Å
Volume 450.2 Å³ per formula unit, formation energy -1847 kcal/mol

LiZn2CrO4
Space group I4/mmm (No. 139), 16 atoms in the conventional cell
Cell: a = 4.103 Å, c = 8.705 Å
Li ×2 at 0.0000 0.0000 0.0000; neighbours 6 O at 2.05–2.38 Å
Zn ×4 at 0.5000 0.0000 0.2500; neighbours 6 O at 2.06–2.18 Å
Cr ×2 at 0.0000 0.0000 0.5000; neighbours 6 O at 1.98–2.05 Å
O ×4 at 0.0000 0.5000 0.5000; neighbours 2 Li at 2.05 Å, 2 Cr at 2.05 Å, 2 Zn at 2.18 Å
O ×4 at 0.0000 0.0000 0.2730; neighbours 1 Cr at 1.98 Å, 4 Zn at 2.06 Å, 1 Li at 2.38 Å
Volume 73.3 Å³ per formula unit, formation energy -373 kcal/mol

ThB2C
Space group R-3m (No. 166), 36 atoms in the conventional cell
Cell: a = 6.678 Å, c = 11.349 Å
Th ×6 at 0.3333 0.6667 0.3519; neighbours 3 C at 2.56 Å, 12 B at 2.79–2.96 Å, 11 Th at 3.57–5.11 Å
Th ×3 at 0.6667 0.3333 0.3333; neighbours 6 C at 2.70 Å, 12 B at 3.09 Å, 8 Th at 3.57–3.86 Å
B ×18 at 0.6087 0.9420 0.1667; neighbours 1 C at 1.50 Å, 2 B at 1.84 Å, 6 Th at 2.79–3.09 Å
C ×9 at 0.8333 0.6667 0.1667; neighbours 2 B at 1.50 Å, 4 Th at 2.56–2.70 Å
Volume 48.7 Å³ per formula unit, formation energy -54 kcal/mol

CdF2
Space group Fm-3m (No. 225), 12 atoms in the conventional cell
Cell: a = 5.345 Å
Cd ×4 at 0.5000 0.0000 0.5000; neighbours 8 F at 2.31 Å
F ×8 at 0.2500 0.7500 0.2500; neighbours 4 Cd at 2.31 Å
Volume 38.2 Å³ per formula unit, formation energy -169 kcal/mol